## Crystal structure (calculated, from a machine-learned potential, ±0.03 eV/atom)

### Zn2Mn9O13
Space group P1 (No. 1), 24 atoms in the conventional cell
Cell: a = 3.202 Å, b = 4.952 Å, c = 17.618 Å, α = 97.77 °, β = 94.63 °, γ = 93.69 °
Mn ×1 at 0.5410 0.9771 0.4939
Mn ×1 at 0.1300 0.9237 0.1335
Mn ×1 at 0.8232 0.0991 0.8715
Mn ×1 at 0.2211 0.0195 0.3243
Mn ×1 at 0.7725 0.9865 0.6839
Mn ×1 at 0.6833 0.3160 0.0422
Mn ×1 at 0.2782 0.7090 0.9634
Mn ×1 at 0.8679 0.5042 0.4157
Mn ×1 at 0.1737 0.4576 0.5869
Zn ×1 at 0.6531 0.4918 0.2289
Zn ×1 at 0.3063 0.5316 0.7766
O ×1 at 0.9663 0.0067 0.0023
O ×1 at 0.1763 0.7266 0.2289
O ×1 at 0.7827 0.2937 0.7750
O ×1 at 0.2907 0.5828 0.0623
O ×1 at 0.6643 0.4383 0.9427
O ×1 at 0.6607 0.1941 0.1402
O ×1 at 0.2926 0.8289 0.8650
O ×1 at 0.7452 0.2835 0.3177
O ×1 at 0.2500 0.7315 0.6866
O ×1 at 0.4526 0.7487 0.3954
O ×1 at 0.6466 0.1947 0.5920
O ×1 at 0.1764 0.2290 0.4552
O ×1 at 0.9453 0.7255 0.5158
Volume 275.1 Å³ per formula unit, formation energy -1.997 eV/atom

## Crystal structures (±3 kJ/mol per atom)

ZnMn3O7
Space group Pnma (No. 62), 44 atoms in the conventional cell
Cell: a = 8.890 Å, b = 10.226 Å, c = 5.441 Å
Mn ×8 at 0.7087 0.9795 0.7442; neighbours 5 O at 1.69–1.92 Å, 1 Mn at 2.81 Å
Mn ×4 at 0.7644 0.2500 0.7382; neighbours 5 O at 1.70–1.90 Å, 2 Mn at 2.81 Å
Zn ×4 at 0.0227 0.2500 0.3762; neighbours 5 O at 1.95–2.30 Å
O ×8 at 0.2848 0.8789 0.0231; neighbours 3 Mn at 1.90–1.92 Å, 1 Zn at 2.30 Å
O ×8 at 0.2780 0.8824 0.4871; neighbours 3 Mn at 1.86–1.90 Å
O ×4 at 0.4553 0.2500 0.7750; neighbours 1 Mn at 1.70 Å, 1 Zn at 1.99 Å
O ×8 at 0.0306 0.5792 0.7589; neighbours 1 Mn at 1.69 Å, 1 Zn at 1.95 Å
Volume 123.6 Å³ per formula unit, formation energy -1621 kJ/mol

ZnMn3O10
Space group P1 (No. 1), 28 atoms in the conventional cell
Cell: a = 7.564 Å, b = 7.565 Å, c = 8.840 Å, α = 90.56 °, β = 114.27 °, γ = 119.99 °
Mn ×1 at 0.5709 0.8575 0.9993; neighbours 6 O at 1.88–1.93 Å
Mn ×1 at 0.2851 0.4285 0.9995; neighbours 6 O at 1.88–1.93 Å
Mn ×1 at 0.1418 0.7143 0.9993; neighbours 6 O at 1.88–1.93 Å
Mn ×1 at 0.4285 0.1432 0.0008; neighbours 6 O at 1.88–1.93 Å
Mn ×1 at 0.7143 0.5721 0.0005; neighbours 6 O at 1.88–1.93 Å
Mn ×1 at 0.8575 0.2863 0.0007; neighbours 6 O at 1.88–1.93 Å
Zn ×1 at 0.1276 0.0666 0.1972; neighbours 3 O at 1.89 Å
Zn ×1 at 0.8719 0.9341 0.8029; neighbours 3 O at 1.89 Å
O ×1 at 0.7024 0.1376 0.1245; neighbours 3 Mn at 1.90–1.93 Å
O ×1 at 0.5540 0.4201 0.1245; neighbours 3 Mn at 1.90–1.93 Å
O ×1 at 0.9846 0.5685 0.1243; neighbours 3 Mn at 1.90–1.93 Å
O ×1 at 0.2970 0.8630 0.8756; neighbours 3 Mn at 1.90–1.93 Å
O ×1 at 0.4453 0.5805 0.8755; neighbours 3 Mn at 1.90–1.93 Å
O ×1 at 0.0147 0.4321 0.8757; neighbours 3 Mn at 1.90–1.93 Å
O ×1 at 0.2962 0.9918 0.1341; neighbours 2 Mn at 1.88 Å, 1 Zn at 1.89 Å
O ×1 at 0.8235 0.8357 0.1339; neighbours 2 Mn at 1.88 Å, 1 Zn at 1.89 Å
O ×1 at 0.1402 0.3086 0.1344; neighbours 2 Mn at 1.88 Å, 1 Zn at 1.89 Å
O ×1 at 0.7032 0.0089 0.8660; neighbours 2 Mn at 1.88 Å, 1 Zn at 1.89 Å
O ×1 at 0.1759 0.1650 0.8661; neighbours 2 Mn at 1.88 Å, 1 Zn at 1.89 Å
O ×1 at 0.8591 0.6920 0.8656; neighbours 2 Mn at 1.88 Å, 1 Zn at 1.89 Å
O ×1 at 0.4114 0.7076 0.1209; neighbours 3 Mn at 1.90 Å
O ×1 at 0.5879 0.2930 0.8791; neighbours 3 Mn at 1.90 Å
O ×1 at 0.4177 0.9927 0.4982; neighbours 1 O at 1.20 Å
O ×1 at 0.0771 0.0793 0.4970; neighbours 1 O at 1.20 Å
O ×1 at 0.4999 0.4187 0.4954; neighbours 1 O at 1.20 Å
O ×1 at 0.5843 0.0046 0.5019; neighbours 1 O at 1.20 Å
O ×1 at 0.9263 0.9191 0.5038; neighbours 1 O at 1.20 Å
O ×1 at 0.5016 0.5786 0.5034; neighbours 1 O at 1.20 Å
Volume 192.1 Å³ per formula unit, formation energy -1832 kJ/mol